## Relaxed crystal structures (computed, ±1.2 kcal/mol per atom)

Ti3Co5B2
Space group P4/mbm (No. 127), 20 atoms in the conventional cell
Cell: a = 8.411 Å, c = 3.070 Å
Ti ×2 at 0.5000 0.5000 0.0000; neighbours 8 Co at 2.48 Å, 6 Ti at 3.07–3.11 Å
Ti ×4 at 0.6741 0.1741 0.0000; neighbours 3 B at 2.44–2.52 Å, 10 Co at 2.58–2.72 Å, 4 Ti at 3.07–3.11 Å
Co ×2 at 0.0000 0.5000 0.5000; neighbours 4 B at 2.10 Å, 6 Co at 2.43–3.07 Å, 4 Ti at 2.58 Å
Co ×8 at 0.4294 0.2799 0.5000; neighbours 2 B at 2.08 Å, 6 Co at 2.43–3.07 Å, 6 Ti at 2.48–2.72 Å
B ×4 at 0.8791 0.3791 0.0000; neighbours 6 Co at 2.08–2.10 Å, 3 Ti at 2.44–2.52 Å
Volume 108.6 Å³ per formula unit, formation energy -121 kcal/mol
Same arrangement of atoms: Hf3Ir5B2, Nb3Co5B2

Na2ZnH15PO12
Space group P2_1/c (No. 14), 124 atoms in the conventional cell
Cell: a = 8.562 Å, b = 21.428 Å, c = 6.342 Å, β = 109.72 °
Na ×4 at 0.7705 0.6918 0.0301; neighbours 6 O at 2.34–2.57 Å
Na ×4 at 0.6911 0.5299 0.0247; neighbours 6 O at 2.35–2.48 Å
Zn ×4 at 0.8655 0.2457 0.4934; neighbours 4 O at 1.94 Å
P ×4 at 0.6890 0.3570 0.6361; neighbours 4 O at 1.53–1.56 Å
H ×4 at 0.5728 0.7024 0.3027; neighbours 1 O at 0.97 Å
H ×4 at 0.5171 0.7611 0.1598; neighbours 1 O at 0.97 Å
H ×4 at 0.4922 0.6277 0.0734; neighbours 1 O at 0.97 Å
H ×4 at 0.4461 0.6449 0.8229; neighbours 1 O at 0.97 Å
H ×4 at 0.6733 0.6391 0.5783; neighbours 1 O at 0.98 Å
H ×4 at 0.8120 0.5953 0.7181; neighbours 1 O at 0.98 Å
H ×4 at 0.9741 0.5279 0.8156; neighbours 1 O at 0.98 Å
H ×4 at 0.8245 0.4819 0.7141; neighbours 1 O at 0.98 Å
H ×4 at 0.5314 0.5477 0.3426; neighbours 1 O at 0.98 Å
H ×4 at 0.6065 0.4798 0.3867; neighbours 1 O at 0.97 Å
H ×4 at 0.8614 0.6134 0.4146; neighbours 1 O at 0.97 Å
H ×4 at 0.0039 0.5984 0.3254; neighbours 1 O at 0.98 Å
H ×4 at 0.1796 0.6008 0.9211; neighbours 1 O at 0.98 Å
H ×4 at 0.1902 0.5772 0.6916; neighbours 1 O at 0.98 Å
H ×4 at 0.9349 0.6997 0.6714; neighbours 1 O at 0.97 Å
O ×4 at 0.0007 0.2621 0.3074; neighbours 1 H at 0.97 Å, 2 Zn at 1.94 Å, 1 Na at 2.41 Å
O ×4 at 0.6828 0.3026 0.4710; neighbours 1 P at 1.56 Å, 1 Zn at 1.95 Å
O ×4 at 0.7921 0.1623 0.3773; neighbours 1 P at 1.54 Å, 1 Zn at 1.95 Å
O ×4 at 0.7672 0.4143 0.5668; neighbours 1 P at 1.53 Å
O ×4 at 0.5110 0.3706 0.6277; neighbours 1 P at 1.53 Å
O ×4 at 0.6165 0.7391 0.2511; neighbours 2 H at 0.97 Å, 2 Na at 2.34–2.44 Å
O ×4 at 0.5311 0.6253 0.9461; neighbours 2 H at 0.97 Å, 2 Na at 2.40 Å
O ×4 at 0.7900 0.6393 0.6762; neighbours 2 H at 0.98 Å, 1 Na at 2.57 Å
O ×4 at 0.8577 0.5210 0.7979; neighbours 2 H at 0.98 Å, 1 Na at 2.35 Å
O ×4 at 0.5427 0.5084 0.2715; neighbours 2 H at 0.97 Å, 2 Na at 2.37 Å
O ×4 at 0.8842 0.6054 0.2774; neighbours 2 H at 0.97 Å, 2 Na at 2.41–2.48 Å
O ×4 at 0.1654 0.5643 0.8244; neighbours 2 H at 0.98 Å, 1 Na at 2.39 Å
Volume 273.8 Å³ per formula unit, formation energy -1054 kcal/mol

LiBiSiO4
Space group P6_3 (No. 173), 42 atoms in the conventional cell
Cell: a = 8.805 Å, c = 8.478 Å
Li ×6 at 0.6828 0.6598 0.7529; neighbours 4 O at 1.83–2.07 Å
Si ×6 at 0.6707 0.6517 0.3745; neighbours 4 O at 1.61–1.65 Å
Bi ×2 at 0.6667 0.3333 0.4907; neighbours 6 O at 2.37 Å
Bi ×2 at 0.6667 0.3333 0.0313; neighbours 6 O at 2.15–2.82 Å
Bi ×2 at 0.0000 0.0000 0.4400; neighbours 3 O at 2.12 Å
O ×6 at 0.8583 0.7849 0.2860; neighbours 1 Si at 1.65 Å, 1 Li at 2.07 Å, 1 Bi at 2.12 Å
O ×6 at 0.7239 0.6215 0.5489; neighbours 1 Si at 1.61 Å, 1 Li at 1.83 Å, 1 Bi at 2.38 Å
O ×6 at 0.5677 0.4574 0.2968; neighbours 1 Si at 1.62 Å, 1 Li at 1.95 Å, 2 Bi at 2.37–2.82 Å
O ×6 at 0.8040 0.5585 0.8809; neighbours 1 Si at 1.64 Å, 1 Li at 2.02 Å, 1 Bi at 2.15 Å
Volume 94.9 Å³ per formula unit, formation energy -364 kcal/mol

CrCu2Al
Space group Fm-3m (No. 225), 16 atoms in the conventional cell
Cell: a = 5.935 Å
Al ×4 at 0.0000 0.0000 0.0000; neighbours 8 Cu at 2.57 Å, 6 Cr at 2.97 Å
Cr ×4 at 0.5000 0.0000 0.0000; neighbours 8 Cu at 2.57 Å, 6 Al at 2.97 Å
Cu ×8 at 0.2500 0.7500 0.7500; neighbours 4 Cr at 2.57 Å, 4 Al at 2.57 Å, 6 Cu at 2.97 Å
Volume 52.3 Å³ per formula unit, formation energy 0 kcal/mol
Same arrangement of atoms: CrCu2In, Sc2OsIr, Sc2IrPd, MgRu2Si